## Crystal structure (calculated, ±3 kJ/mol per atom)

### Ca4Ta2O9
Space group P6_3/m (No. 176), 30 atoms in the conventional cell
Cell: a = 5.643 Å, c = 14.979 Å
Ca ×2 at 0.0000 0.0000 0.2500; neighbours 9 O at 2.33–2.90 Å
Ca ×2 at 0.0000 0.0000 0.5000; neighbours 6 O at 2.32 Å
Ca ×4 at 0.3333 0.6667 0.3576; neighbours 6 O at 2.28–2.46 Å
Ta ×4 at 0.3333 0.6667 0.8501; neighbours 6 O at 1.88–2.16 Å
O ×6 at 0.0328 0.6037 0.7500; neighbours 2 Ta at 2.16 Å, 3 Ca at 2.33–2.46 Å
O ×12 at 0.2857 0.9427 0.5981; neighbours 1 Ta at 1.88 Å, 3 Ca at 2.28–2.90 Å
Volume 206.6 Å³ per formula unit, formation energy -4837 kJ/mol

* * *

## Crystal structures (±0.03 eV per atom)

### Ca3Ta2O8
Space group I4_1/a (No. 88), 104 atoms in the conventional cell, origin choice 2
Cell: a = 11.648 Å, c = 9.998 Å
Ca ×16 at 0.2994 0.3784 0.1497; neighbours 7 O at 2.21–2.61 Å
Ca ×4 at 0.0000 0.7500 0.8750; neighbours 8 O at 2.50–2.53 Å
Ca ×4 at 0.5000 0.2500 0.8750; neighbours 4 O at 2.16 Å
Ta ×16 at 0.0806 0.4439 0.3740; neighbours 6 O at 1.87–2.19 Å
O ×16 at 0.1876 0.2891 0.0051; neighbours 1 Ta at 1.90 Å, 3 Ca at 2.21–2.53 Å
O ×16 at 0.3478 0.2102 0.7604; neighbours 2 Ta at 2.02–2.19 Å, 2 Ca at 2.16–2.48 Å
O ×16 at 0.3632 0.1953 0.1931; neighbours 1 Ta at 1.87 Å, 3 Ca at 2.30–2.61 Å
O ×16 at 0.1881 0.0381 0.7292; neighbours 2 Ta at 1.96–2.12 Å, 2 Ca at 2.50–2.57 Å
Volume 169.6 Å³ per formula unit, formation energy -43.36 eV per formula unit
Same arrangement of atoms: Mn3Ta2O8

### Ca2Ta2VO8
Space group C2/c (No. 15), 52 atoms in the conventional cell
Cell: a = 18.648 Å, b = 6.256 Å, c = 5.429 Å, β = 90.89 °
Ca ×8 at 0.7076 0.8194 0.2448; neighbours 8 O at 2.18–2.95 Å
Ta ×8 at 0.8887 0.8515 0.2379; neighbours 6 O at 1.86–2.24 Å
V ×4 at 0.5000 0.8738 0.2500; neighbours 6 O at 2.13–2.20 Å
O ×8 at 0.9310 0.8734 0.9023; neighbours 2 Ta at 2.00–2.09 Å, 1 V at 2.18 Å, 1 Ca at 2.95 Å
O ×8 at 0.9428 0.6478 0.4081; neighbours 1 Ta at 1.86 Å, 2 V at 2.13–2.20 Å
O ×8 at 0.8185 0.9441 0.4959; neighbours 2 Ta at 2.02–2.24 Å, 4 Ca at 2.23–2.89 Å
O ×8 at 0.8156 0.3498 0.6553; neighbours 1 Ta at 1.91 Å, 3 Ca at 2.18–2.33 Å
Volume 158.3 Å³ per formula unit, formation energy -39.71 eV per formula unit